# Relaxed crystal structures (computed, from a machine-learned potential, ±0.05 eV/atom)

Na3MoH6C6O12
Space group Pccn (No. 56), 112 atoms in the conventional cell
Cell: a = 6.312 Å, b = 14.405 Å, c = 13.896 Å
Na ×8; neighbours 6 O at 2.26–2.57 Å
Na ×4; neighbours 6 O at 2.41–2.47 Å
Mo ×4; neighbours 6 O at 2.10 Å
H ×8; neighbours 1 C at 1.10 Å
H ×8; neighbours 1 C at 1.10 Å
H ×8; neighbours 1 C at 1.10 Å
C ×8; neighbours 1 H at 1.10 Å, 2 O at 1.24–1.28 Å
C ×8; neighbours 1 H at 1.10 Å, 2 O at 1.23–1.28 Å
C ×8; neighbours 1 H at 1.10 Å, 2 O at 1.23–1.28 Å
O ×8; neighbours 1 C at 1.24 Å, 2 Na at 2.42–2.47 Å
O ×8; neighbours 1 C at 1.23 Å, 2 Na at 2.27–2.41 Å
O ×8; neighbours 1 C at 1.28 Å, 1 Mo at 2.12 Å, 1 Na at 2.57 Å
O ×8; neighbours 1 C at 1.28 Å, 1 Mo at 2.10 Å, 1 Na at 2.47 Å
O ×8; neighbours 1 C at 1.23 Å, 2 Na at 2.26–2.42 Å
O ×8; neighbours 1 C at 1.28 Å, 1 Mo at 2.11 Å, 1 Na at 2.41 Å
Volume 315.9 Å³ per formula unit, formation energy -1.272 eV/atom

NaMo2H25C8O10
Space group P2_1/c (No. 14), 184 atoms in the conventional cell
Cell: a = 8.771 Å, b = 13.971 Å, c = 14.180 Å, β = 98.96 °
Na ×4; neighbours 5 O at 2.28–2.32 Å
Mo ×4; neighbours 6 O at 1.71–2.12 Å, 1 Mo at 2.63 Å
Mo ×4; neighbours 6 O at 1.69–2.15 Å, 1 Mo at 2.63 Å
H ×4; neighbours 1 O at 0.97 Å
H ×4; neighbours 1 C at 1.09 Å
H ×4; neighbours 1 C at 1.09 Å
H ×4; neighbours 1 C at 1.10 Å
H ×4; neighbours 1 C at 1.09 Å
H ×4; neighbours 1 C at 1.09 Å
H ×4; neighbours 1 C at 1.09 Å
H ×4; neighbours 1 C at 1.09 Å
H ×4; neighbours 1 C at 1.09 Å
H ×4; neighbours 1 C at 1.09 Å
H ×4; neighbours 1 C at 1.09 Å
H ×4; neighbours 1 C at 1.09 Å
H ×4; neighbours 1 C at 1.09 Å
H ×4; neighbours 1 C at 1.09 Å
H ×4; neighbours 1 C at 1.09 Å
H ×4; neighbours 1 C at 1.09 Å
H ×4; neighbours 1 C at 1.09 Å
H ×4; neighbours 1 C at 1.09 Å
H ×4; neighbours 1 C at 1.10 Å
H ×4; neighbours 1 C at 1.09 Å
H ×4; neighbours 1 C at 1.09 Å
H ×4; neighbours 1 C at 1.09 Å
H ×4; neighbours 1 C at 1.09 Å
H ×4; neighbours 1 C at 1.09 Å
H ×4; neighbours 1 C at 1.09 Å
C ×4; neighbours 3 H at 1.09 Å, 1 O at 1.41 Å
C ×4; neighbours 3 H at 1.09 Å, 1 O at 1.41 Å
C ×4; neighbours 3 H at 1.09 Å, 1 O at 1.42 Å
C ×4; neighbours 3 H at 1.09 Å, 1 O at 1.42 Å
C ×4; neighbours 3 H at 1.09 Å, 1 O at 1.43 Å
C ×4; neighbours 3 H at 1.09 Å, 1 O at 1.41 Å
C ×4; neighbours 3 H at 1.09 Å, 1 O at 1.41 Å
C ×4; neighbours 3 H at 1.09 Å, 1 O at 1.43 Å
O ×4; neighbours 1 Mo at 1.71 Å
O ×4; neighbours 1 C at 1.41 Å, 1 Mo at 1.96 Å, 1 Na at 2.30 Å
O ×4; neighbours 1 C at 1.41 Å, 1 Mo at 1.94 Å, 1 Na at 2.28 Å
O ×4; neighbours 1 C at 1.42 Å, 2 Mo at 2.12–2.15 Å
O ×4; neighbours 1 C at 1.42 Å, 2 Mo at 2.10 Å
O ×4; neighbours 1 C at 1.43 Å, 2 Mo at 2.07 Å
O ×4; neighbours 1 Mo at 1.69 Å
O ×4; neighbours 1 C at 1.41 Å, 1 Mo at 1.97 Å, 1 Na at 2.32 Å
O ×4; neighbours 1 C at 1.41 Å, 1 Mo at 1.95 Å, 1 Na at 2.28 Å
O ×4; neighbours 1 H at 0.97 Å, 1 C at 1.43 Å, 1 Na at 2.29 Å
Volume 429.1 Å³ per formula unit, formation energy -0.661 eV/atom

MoH2C2O4
Space group P2_1/c (No. 14), 108 atoms in the conventional cell
Cell: a = 5.454 Å, b = 13.409 Å, c = 17.990 Å, β = 104.28 °
Mo ×4; neighbours 5 O at 2.10–2.61 Å, 1 Mo at 2.12 Å
Mo ×4; neighbours 6 O at 1.77–2.24 Å, 1 Mo at 2.61 Å
Mo ×4; neighbours 1 C at 1.99 Å, 4 O at 2.08–2.48 Å, 1 Mo at 2.12 Å
H ×4; neighbours 1 C at 1.09 Å
H ×4; neighbours 1 C at 1.09 Å
H ×4; neighbours 1 C at 1.09 Å
H ×4; neighbours 1 C at 1.09 Å
H ×4; neighbours 1 C at 1.09 Å
H ×4; neighbours 1 C at 1.09 Å
C ×4; neighbours 1 H at 1.09 Å, 1 O at 1.40 Å, 1 Mo at 1.99 Å
C ×4; neighbours 1 H at 1.09 Å, 2 O at 1.26 Å
C ×4; neighbours 1 H at 1.09 Å, 2 O at 1.26 Å
C ×4; neighbours 1 H at 1.09 Å, 2 O at 1.26 Å
C ×4; neighbours 1 H at 1.09 Å, 2 O at 1.25–1.29 Å
C ×4; neighbours 1 H at 1.09 Å, 2 O at 1.26–1.27 Å
O ×4; neighbours 1 C at 1.27 Å, 1 Mo at 2.10 Å
O ×4; neighbours 1 C at 1.25 Å, 2 Mo at 2.13–2.48 Å
O ×4; neighbours 1 C at 1.27 Å, 1 Mo at 2.19 Å
O ×4; neighbours 1 C at 1.26 Å, 1 Mo at 2.16 Å
O ×4; neighbours 2 Mo at 1.77–2.20 Å
O ×4; neighbours 1 C at 1.26 Å, 1 Mo at 2.24 Å
O ×4; neighbours 1 C at 1.26 Å, 1 Mo at 2.10 Å
O ×4; neighbours 2 Mo at 1.90–1.96 Å
O ×4; neighbours 2 C at 1.29–1.40 Å
O ×4; neighbours 1 C at 1.26 Å, 1 Mo at 2.10 Å
O ×4; neighbours 1 C at 1.27 Å, 2 Mo at 2.19–2.61 Å
O ×4; neighbours 1 C at 1.26 Å, 1 Mo at 2.08 Å
Volume 106.2 Å³ per formula unit, formation energy -0.922 eV/atom